MgMn2Fe2O8 polymorphs (computed, ±2 kcal/mol)

A) P2, 134.2 Å³ per formula unit, relative energy 0.0 kcal/mol; a = 4.793 Å, b = 5.908 Å, c = 4.862 Å, β = 102.8 °
   Mg: 6 O at 1.96–2.13 Å
   Mn: 6 O at 1.84–1.96 Å
   Fe: 4 to 6 O at 1.83–2.06 Å
   O: 1 to 2 Mn at 1.84–1.96 Å, 1 to 2 Fe at 1.83–2.06 Å, 0 to 1 Mg at 1.96–2.13 Å
B) P2, 127.3 Å³ per formula unit, relative energy 35.4 kcal/mol; a = 4.726 Å, b = 5.566 Å, c = 4.847 Å, β = 92.7 °
   Mg: 6 O at 1.97–2.00 Å
   Mn: 6 O at 1.89–1.95 Å
   Fe: 6 O at 1.94–2.23 Å
   O: 1 to 2 Mn at 1.89–1.95 Å, 0 to 1 Mg at 1.97–2.00 Å, 1 to 2 Fe at 1.94–2.23 Å

MgMn2Fe2P4O16 polymorphs (±4 kcal/mol)

1) P1, 286.2 Å³ per formula unit, energy above the lowest 0.0 kcal/mol; a = 4.784 Å, b = 5.913 Å, c = 10.127 Å, α = 89.6 °, β = 87.4 °, γ = 89.5 °
   Mg: 6 O at 2.02–2.20 Å
   Mn: 6 O at 2.01–2.38 Å
   Fe: 6 O at 1.84–2.24 Å
   P: 4 O at 1.47–1.59 Å
   O: 1 P at 1.47–1.59 Å, 0 to 1 Mg at 2.02–2.20 Å, 0 to 2 Mn at 2.01–2.38 Å, 0 to 2 Fe at 1.84–2.24 Å

2) Pm, 282.9 Å³ per formula unit, energy above the lowest 22.3 kcal/mol; a = 4.931 Å, b = 5.855 Å, c = 9.807 Å, β = 92.6 °
   Mg: 4 O at 1.94–2.05 Å
   Mn: 6 O at 1.84–2.36 Å
   Fe: 6 O at 1.89–2.36 Å
   P: 4 O at 1.48–1.58 Å
   O: 1 P at 1.48–1.58 Å, 0 to 2 Mn at 1.84–2.36 Å, 0 to 1 Mg at 1.94–2.05 Å, 0 to 2 Fe at 1.89–2.36 Å